# Relaxed crystal structures (calculated, machine-learned potential, ±0.05 eV per atom)

### RbCuPdSe5
Space group P2_1/m (No. 11), 16 atoms in the conventional cell
Cell: a = 6.246 Å, b = 7.260 Å, c = 8.966 Å, β = 102.69 °
Rb ×2 at 0.7574 0.7500 0.5479; neighbours 10 Se at 3.39–4.39 Å
Cu ×2 at 0.6098 0.7500 0.1097; neighbours 4 Se at 2.37–2.46 Å
Pd ×2 at 0.0000 0.5000 0.0000; neighbours 4 Se at 2.45 Å
Se ×2 at 0.5430 0.2500 0.1603; neighbours 2 Se at 2.39 Å, 1 Cu at 2.40 Å, 1 Rb at 3.54 Å
Se ×4 at 0.1863 0.9878 0.7856; neighbours 1 Cu at 2.37 Å, 1 Se at 2.39 Å, 1 Pd at 2.46 Å, 2 Rb at 3.49–3.63 Å
Se ×2 at 0.2252 0.7500 0.1358; neighbours 1 Se at 2.34 Å, 2 Pd at 2.45 Å, 1 Cu at 2.46 Å, 1 Rb at 4.39 Å
Se ×2 at 0.7889 0.2500 0.6055; neighbours 1 Se at 2.34 Å, 4 Rb at 3.39–3.67 Å
Volume 198.3 Å³ per formula unit, formation energy -4.13 eV per formula unit

### Cu3Pd13S7
Space group R3m (No. 160), 69 atoms in the conventional cell
Cell: a = 12.553 Å, c = 7.589 Å
Cu ×9 at 0.4123 0.5877 0.5905; neighbours 3 S at 2.41–2.42 Å
Pd ×9 at 0.4158 0.5842 0.1709; neighbours 2 S at 2.24–2.32 Å
Pd ×9 at 0.5278 0.4722 0.7152; neighbours 2 S at 2.25–2.30 Å
Pd ×18 at 0.2761 0.9691 0.7248; neighbours 2 S at 2.25–2.31 Å
Pd ×3 at 0.3333 0.6667 0.8950; neighbours 3 S at 2.43 Å
S ×9 at 0.3336 0.1668 0.6673; neighbours 4 Pd at 2.24 Å
S ×3 at 0.3333 0.6667 0.3652; neighbours 3 Pd at 2.32 Å, 3 Cu at 2.42 Å
S ×9 at 0.2314 0.7686 0.7641; neighbours 4 Pd at 2.30–2.43 Å, 2 Cu at 2.41 Å
Volume 345.2 Å³ per formula unit, formation energy -7.21 eV per formula unit

### Pd2CuSb
Space group I-4m2 (No. 119), 8 atoms in the conventional cell
Cell: a = 3.873 Å, c = 8.088 Å
Cu ×2 at 0.5000 0.0000 0.2500; neighbours 8 Pd at 2.74–2.80 Å, 4 Sb at 2.80 Å
Sb ×2 at 0.0000 0.0000 0.0000; neighbours 8 Pd at 2.74–2.80 Å, 4 Cu at 2.80 Å
Pd ×2 at 0.0000 0.5000 0.2500; neighbours 4 Cu at 2.74 Å, 4 Pd at 2.80 Å, 4 Sb at 2.80 Å
Pd ×2 at 0.5000 0.5000 0.0000; neighbours 4 Sb at 2.74 Å, 4 Pd at 2.80 Å, 4 Cu at 2.80 Å
Volume 60.7 Å³ per formula unit, formation energy -1.50 eV per formula unit

### Cu2Pd3Se4
Space group P2_1/c (No. 14), 18 atoms in the conventional cell
Cell: a = 5.625 Å, b = 9.827 Å, c = 6.176 Å, β = 115.40 °
Cu ×4 at 0.8825 0.1900 0.0166; neighbours 5 Se at 2.42–3.07 Å
Pd ×4 at 0.2405 0.1283 0.4990; neighbours 4 Se at 2.45–2.47 Å
Pd ×2 at 0.5000 0.5000 0.5000; neighbours 4 Se at 2.47 Å
Se ×4 at 0.4872 0.1865 0.2656; neighbours 2 Cu at 2.42–3.07 Å, 3 Pd at 2.45–2.48 Å
Se ×4 at 0.0307 0.4454 0.2587; neighbours 3 Pd at 2.45–2.47 Å, 3 Cu at 2.48–2.86 Å
Volume 154.2 Å³ per formula unit, formation energy -3.08 eV per formula unit

### Pd2CuSn
Space group Fm-3m (No. 225), 16 atoms in the conventional cell
Cell: a = 6.212 Å
Cu ×4 at 0.5000 0.0000 0.0000; neighbours 8 Pd at 2.69 Å, 6 Sn at 3.11 Å
Sn ×4 at 0.0000 0.0000 0.0000; neighbours 8 Pd at 2.69 Å, 6 Cu at 3.11 Å
Pd ×8 at 0.2500 0.2500 0.2500; neighbours 4 Sn at 2.69 Å, 4 Cu at 2.69 Å, 6 Pd at 3.11 Å
Volume 59.9 Å³ per formula unit, formation energy -2.06 eV per formula unit

### Pd2CuSn
Space group P4/mmm (No. 123), 16 atoms in the conventional cell
Cell: a = 7.798 Å, c = 3.947 Å
Cu ×4 at 0.5000 0.7441 0.5000; neighbours 2 Cu at 2.69 Å, 6 Pd at 2.72–2.74 Å, 4 Sn at 2.74–2.81 Å
Sn ×2 at 0.0000 0.5000 0.0000; neighbours 8 Pd at 2.72–2.76 Å, 4 Cu at 2.81 Å
Sn ×1 at 0.5000 0.5000 0.0000; neighbours 4 Pd at 2.66 Å, 8 Cu at 2.74 Å
Sn ×1 at 0.0000 0.0000 0.0000; neighbours 12 Pd at 2.83–2.86 Å
Pd ×4 at 0.7408 0.7408 0.0000; neighbours 4 Sn at 2.66–2.86 Å, 4 Cu at 2.72 Å, 4 Pd at 2.82 Å
Pd ×4 at 0.0000 0.7407 0.5000; neighbours 4 Sn at 2.72–2.83 Å, 2 Cu at 2.74 Å, 6 Pd at 2.82–2.86 Å
Volume 60.0 Å³ per formula unit, formation energy -1.78 eV per formula unit

# Relaxed crystal structures (±0.07 eV per atom)

Pd2CuSn
Space group P1 (No. 1), 4 atoms in the conventional cell
Cell: a = 2.946 Å, b = 4.594 Å, c = 5.051 Å, α = 90.85 °, β = 104.61 °, γ = 105.98 °
Cu ×1 at 0.8835 0.8587 0.9532
Sn ×1 at 0.7762 0.3398 0.2527
Pd ×1 at 0.1070 0.3931 0.7985
Pd ×1 at 0.2333 0.9085 0.4956
Volume 63.3 Å³ per formula unit, formation energy -1.11 eV per formula unit

---

Pd2CuSn
Space group Pmmm (No. 47), 16 atoms in the conventional cell
Cell: a = 3.906 Å, b = 7.785 Å, c = 7.908 Å
Cu ×1 at 0.0000 0.0000 0.5000
Cu ×1 at 0.0000 0.5000 0.0000
Cu ×2 at 0.5000 0.2458 0.0000
Sn ×4 at 0.0000 0.2495 0.2523
Pd ×1 at 0.0000 0.5000 0.5000
Pd ×2 at 0.5000 0.0000 0.2478
Pd ×2 at 0.5000 0.2471 0.5000
Pd ×1 at 0.0000 0.0000 0.0000
Pd ×2 at 0.5000 0.5000 0.2304
Volume 60.1 Å³ per formula unit, formation energy -1.75 eV per formula unit

---

Pd2CuSn
Space group Pmma (No. 51), 16 atoms in the conventional cell
Cell: a = 7.864 Å, b = 3.885 Å, c = 7.860 Å
Cu ×2 at 0.7500 0.5000 0.4971
Cu ×2 at 0.7500 0.0000 0.7470
Sn ×2 at 0.0000 0.0000 0.0000
Sn ×2 at 0.0000 0.0000 0.5000
Pd ×2 at 0.7500 0.0000 0.2610
Pd ×2 at 0.7500 0.5000 0.0017
Pd ×4 at 0.0105 0.5000 0.2598
Volume 60.0 Å³ per formula unit, formation energy -1.77 eV per formula unit

---

ThU4Pd5Cu20
Space group R3m (No. 160), 90 atoms in the conventional cell
Cell: a = 4.987 Å, c = 61.094 Å
Th ×3 at 0.3333 0.6667 0.0667
U ×3 at 0.6667 0.3333 0.3328
U ×3 at 0.3333 0.6667 0.2664
U ×3 at 0.0000 0.0000 0.2001
U ×3 at 0.6667 0.3333 0.1338
Cu ×9 at 0.6699 0.8349 0.3078
Cu ×9 at 0.3366 0.1683 0.2415
Cu ×9 at 0.0033 0.5016 0.1752
Cu ×9 at 0.6714 0.8357 0.1090
Cu ×9 at 0.3359 0.1680 0.0408
Cu ×3 at 0.0000 0.0000 0.2750
Cu ×3 at 0.6667 0.3333 0.2087
Cu ×3 at 0.3333 0.6667 0.1424
Cu ×3 at 0.0000 0.0000 0.0755
Cu ×3 at 0.6667 0.3333 0.0080
Pd ×3 at 0.3333 0.6667 0.0154
Pd ×3 at 0.0000 0.0000 0.1505
Pd ×3 at 0.6667 0.3333 0.0844
Pd ×3 at 0.6667 0.3333 0.2831
Pd ×3 at 0.3333 0.6667 0.2167
Volume 438.5 Å³ per formula unit, formation energy -6.71 eV per formula unit